## Crystal structures (calculated, ±1.2 kcal/mol per atom)

### Sm2PdGe6
Space group Amm2 (No. 38), 18 atoms in the conventional cell
Cell: a = 4.105 Å, b = 4.025 Å, c = 21.893 Å
Sm ×2; neighbours 10 Ge at 3.02–3.18 Å, 6 Sm at 4.02–4.11 Å
Sm ×2; neighbours 10 Ge at 3.10–3.37 Å, 4 Pd at 3.14 Å, 6 Sm at 4.02–4.11 Å
Ge ×2; neighbours 5 Ge at 2.46–2.87 Å, 2 Pd at 2.47 Å, 2 Sm at 3.32 Å
Ge ×2; neighbours 5 Ge at 2.46–2.87 Å, 2 Sm at 3.03 Å
Ge ×2; neighbours 2 Pd at 2.45 Å, 5 Ge at 2.46–2.87 Å, 2 Sm at 3.36 Å
Ge ×2; neighbours 5 Ge at 2.46–2.87 Å, 2 Sm at 3.03 Å
Ge ×2; neighbours 1 Pd at 2.42 Å, 2 Ge at 2.52 Å, 6 Sm at 3.10–3.18 Å
Ge ×2; neighbours 2 Ge at 2.52 Å, 6 Sm at 3.02–3.37 Å
Pd ×2; neighbours 5 Ge at 2.42–2.47 Å, 4 Sm at 3.14 Å
Volume 180.9 Å³ per formula unit, formation energy −123 kcal/mol

---

### Mg6ZrV
Space group Amm2 (No. 38), 16 atoms in the conventional cell
Cell: a = 5.015 Å, b = 6.136 Å, c = 11.103 Å
Mg ×4; neighbours 8 Mg at 3.05–3.15 Å, 2 V at 3.13–3.21 Å, 2 Zr at 3.17 Å
Mg ×4; neighbours 8 Mg at 3.01–3.34 Å, 2 V at 3.07 Å, 2 Zr at 3.10 Å
Mg ×2; neighbours 2 Zr at 3.05 Å, 10 Mg at 3.07–3.24 Å
Mg ×2; neighbours 10 Mg at 3.01–3.34 Å, 2 V at 3.02 Å
Zr ×2; neighbours 10 Mg at 3.05–3.18 Å, 2 V at 3.07 Å
V ×2; neighbours 10 Mg at 3.02–3.21 Å, 2 Zr at 3.07 Å
Volume 170.8 Å³ per formula unit, formation energy 38 kcal/mol

---

### N6S5
Space group C2/c (No. 15), 44 atoms in the conventional cell
Cell: a = 8.638 Å, b = 11.085 Å, c = 7.346 Å, β = 107.03 °
S ×8; neighbours 2 N at 1.61 Å, 1 S at 2.41 Å
S ×8; neighbours 3 N at 1.62–1.70 Å
S ×4; neighbours 2 N at 1.54 Å
N ×8; neighbours 2 S at 1.61–1.62 Å
N ×8; neighbours 2 S at 1.61 Å
N ×8; neighbours 2 S at 1.54–1.70 Å
Volume 168.1 Å³ per formula unit, formation energy 207 kcal/mol

---

### MgHo4W6O24
Space group P1 (No. 1), 35 atoms in the conventional cell
Cell: a = 6.661 Å, b = 6.692 Å, c = 10.850 Å, α = 100.14 °, β = 99.75 °, γ = 110.93 °
Ho ×1; neighbours 8 O at 2.28–2.41 Å
Ho ×1; neighbours 8 O at 2.19–2.48 Å
Ho ×1; neighbours 8 O at 2.26–2.42 Å
Ho ×1; neighbours 8 O at 2.25–2.45 Å
Mg ×1; neighbours 7 O at 2.11–2.55 Å
W ×1; neighbours 6 O at 1.75–2.44 Å
W ×1; neighbours 6 O at 1.76–2.52 Å
W ×1; neighbours 6 O at 1.78–2.62 Å
W ×1; neighbours 6 O at 1.87–2.39 Å
W ×1; neighbours 6 O at 1.76–2.56 Å
W ×1; neighbours 6 O at 1.75–2.41 Å
O ×1; neighbours 1 W at 1.75 Å, 1 Ho at 2.33 Å
O ×1; neighbours 2 W at 1.80–2.44 Å, 1 Ho at 2.40 Å
O ×1; neighbours 1 W at 1.80 Å, 2 Ho at 2.35–2.41 Å
O ×1; neighbours 1 W at 1.76 Å, 1 Ho at 2.28 Å
O ×1; neighbours 2 W at 1.85–2.60 Å, 2 Ho at 2.31–2.48 Å
O ×1; neighbours 2 W at 1.85–2.19 Å, 1 Ho at 2.33 Å
O ×1; neighbours 1 W at 1.89 Å, 1 Mg at 2.12 Å, 1 Ho at 2.19 Å
O ×1; neighbours 2 W at 1.85–2.22 Å, 1 Ho at 2.33 Å
O ×1; neighbours 2 W at 1.87–2.62 Å, 2 Ho at 2.30–2.41 Å
O ×1; neighbours 1 W at 1.75 Å, 1 Ho at 2.37 Å
O ×1; neighbours 1 W at 1.79 Å, 2 Ho at 2.34–2.41 Å
O ×1; neighbours 2 W at 1.88–2.52 Å, 1 Ho at 2.36 Å, 1 Mg at 2.42 Å
O ×1; neighbours 2 W at 1.78–2.56 Å, 1 Ho at 2.37 Å
O ×1; neighbours 1 W at 1.87 Å, 2 Ho at 2.29–2.32 Å
O ×1; neighbours 1 W at 1.78 Å, 1 Mg at 2.11 Å, 1 Ho at 2.44 Å
O ×1; neighbours 2 W at 1.95–2.25 Å, 2 Ho at 2.30–2.41 Å
O ×1; neighbours 2 W at 1.85–2.31 Å, 1 Ho at 2.27 Å
O ×1; neighbours 1 W at 1.76 Å, 1 Ho at 2.29 Å
O ×1; neighbours 2 W at 1.93–2.21 Å, 1 Ho at 2.25 Å, 1 Mg at 2.55 Å
O ×1; neighbours 2 W at 1.89–2.39 Å, 2 Ho at 2.34–2.42 Å
O ×1; neighbours 1 W at 1.78 Å, 1 Mg at 2.13 Å, 1 Ho at 2.45 Å
O ×1; neighbours 1 W at 1.88 Å, 2 Ho at 2.26–2.33 Å
O ×1; neighbours 2 W at 1.92–2.41 Å, 1 Mg at 2.20 Å, 1 Ho at 2.39 Å
O ×1; neighbours 1 W at 1.79 Å, 1 Ho at 2.26 Å, 1 Mg at 2.44 Å
Volume 430.2 Å³ per formula unit, formation energy −2239 kcal/mol